Crystal structure (calculated, ±1.2 kcal/mol per atom)

ScZrCd2
Space group Cmmm (No. 65), 8 atoms in the conventional cell
Cell: a = 6.394 Å, b = 8.477 Å, c = 3.128 Å
Zr ×2; neighbours 8 Cd at 3.08 Å, 2 Zr at 3.13 Å, 4 Sc at 3.20–4.24 Å
Sc ×2; neighbours 8 Cd at 3.08 Å, 2 Sc at 3.13 Å, 4 Zr at 3.20–4.24 Å
Cd ×4; neighbours 4 Sc at 3.08 Å, 4 Zr at 3.08 Å, 4 Cd at 3.13–3.20 Å
Volume 84.8 Å³ per formula unit, formation energy -17 kcal/mol

Crystal structures (±3 kJ/mol per atom)

### Cd3Se4
Space group Cm (No. 8), 56 atoms in the conventional cell
Cell: a = 21.450 Å, b = 9.129 Å, c = 9.898 Å, β = 110.67 °
Cd ×4 at 0.8824 0.2026 0.3229
Cd ×4 at 0.8370 0.1680 0.6849
Cd ×4 at 0.0365 0.3120 0.5636
Cd ×4 at 0.0544 0.2042 0.0035
Cd ×4 at 0.7151 0.8279 0.8799
Cd ×4 at 0.7129 0.7081 0.2348
Se ×4 at 0.7933 0.3063 0.0936
Se ×4 at 0.8154 0.3684 0.4867
Se ×4 at 0.0001 0.1298 0.3367
Se ×4 at 0.9251 0.1311 0.9420
Se ×2 at 0.1200 0.0000 0.2019
Se ×2 at 0.9694 0.5000 0.3851
Se ×4 at 0.1023 0.1963 0.7977
Se ×4 at 0.1112 0.3694 0.2380
Se ×2 at 0.7272 0.0000 0.6801
Se ×2 at 0.8249 0.0000 0.4461
Volume 226.7 Å³ per formula unit, formation energy -221 kJ/mol

---

### CdSe2
Space group Pa-3 (No. 205), 12 atoms in the conventional cell
Cell: a = 6.591 Å
Cd ×4 at 0.5000 0.5000 0.0000
Se ×8 at 0.1036 0.8964 0.3964
Volume 71.6 Å³ per formula unit, formation energy -140 kJ/mol
Same arrangement of atoms: RhS2, SiAs2, MnTe2, NiP2

---

### CdSe
Space group Fm-3m (No. 225), 8 atoms in the conventional cell
Cell: a = 5.622 Å
Cd ×4 at 0.5000 0.5000 0.0000
Se ×4 at 0.5000 0.5000 0.5000
Volume 44.4 Å³ per formula unit, formation energy -127 kJ/mol
Same arrangement of atoms: PbSb, MgS, NiO, RbF

---

### Cd3Se
Space group I4/mmm (No. 139), 8 atoms in the conventional cell
Cell: a = 3.971 Å, c = 11.724 Å
Cd ×4 at 0.5000 0.0000 0.7500
Cd ×2 at 0.5000 0.5000 0.0000
Se ×2 at 0.5000 0.5000 0.5000
Volume 92.4 Å³ per formula unit, formation energy -24 kJ/mol

---

### Cd4SiSe6
Space group Cc (No. 9), 44 atoms in the conventional cell
Cell: a = 12.789 Å, b = 7.330 Å, c = 12.756 Å, β = 110.07 °
Cd ×4 at 0.9755 0.3002 0.6903
Cd ×4 at 0.3442 0.4283 0.8475
Cd ×4 at 0.6596 0.8920 0.0415
Cd ×4 at 0.1847 0.8951 0.8555
Si ×4 at 0.9106 0.7671 0.6039
Se ×4 at 0.7909 0.7656 0.2339
Se ×4 at 0.9863 0.0135 0.5539
Se ×4 at 0.7243 0.2451 0.0567
Se ×4 at 0.9861 0.7211 0.7900
Se ×4 at 0.1659 0.2508 0.8544
Se ×4 at 0.9520 0.5201 0.5182
Volume 280.8 Å³ per formula unit, formation energy -744 kJ/mol

---

### Cd4Te3Se
Space group R3m (No. 160), 24 atoms in the conventional cell
Cell: a = 4.504 Å, c = 44.111 Å
Cd ×3 at 0.3333 0.6667 0.6704
Cd ×3 at 0.0000 0.0000 0.7462
Cd ×3 at 0.6667 0.3333 0.8322
Cd ×3 at 0.3333 0.6667 0.9180
Te ×3 at 0.0000 0.0000 0.8098
Te ×3 at 0.6667 0.3333 0.8955
Te ×3 at 0.3333 0.6667 0.9813
Se ×3 at 0.3333 0.6667 0.7299
Volume 258.3 Å³ per formula unit, formation energy -442 kJ/mol
Same arrangement of atoms: Ga4Bi3As, BeZn3S4, Hg3MnS4, Zn3FeS4